Crystal structures (computed, machine-learned potential, ±0.03 eV/atom)

Ba5Cr3O13
Space group P2_1/m (No. 11), 42 atoms in the conventional cell
Cell: a = 10.317 Å, b = 7.880 Å, c = 10.318 Å, β = 119.48 °
Ba ×4; neighbours 9 O at 2.65–3.08 Å
Ba ×2; neighbours 9 O at 2.37–3.62 Å
Ba ×2; neighbours 7 O at 2.41–3.02 Å
Ba ×2; neighbours 7 O at 2.41–2.91 Å
Cr ×2; neighbours 4 O at 1.70–1.72 Å
Cr ×2; neighbours 4 O at 1.70 Å
Cr ×2; neighbours 4 O at 1.65 Å
O ×2; neighbours 1 Cr at 1.72 Å, 3 Ba at 2.68–2.84 Å
O ×2; neighbours 1 Cr at 1.71 Å, 3 Ba at 2.73–2.93 Å
O ×2; neighbours 1 Cr at 1.66 Å, 3 Ba at 2.79–3.02 Å
O ×2; neighbours 1 Cr at 1.70 Å, 3 Ba at 2.65–2.72 Å
O ×2; neighbours 1 Cr at 1.70 Å, 3 Ba at 2.68–2.76 Å
O ×2; neighbours 1 Cr at 1.65 Å, 3 Ba at 2.83 Å
O ×4; neighbours 1 Cr at 1.70 Å, 3 Ba at 2.78–2.95 Å
O ×4; neighbours 1 Cr at 1.71 Å, 4 Ba at 2.73–3.62 Å
O ×4; neighbours 1 Cr at 1.65 Å, 3 Ba at 2.83–3.08 Å
O ×2; neighbours 3 Ba at 2.37–2.41 Å
Volume 365.1 Å³ per formula unit, formation energy -2.635 eV/atom

---

Ba3Cr2O8
Space group C2 (No. 5), 26 atoms in the conventional cell
Cell: a = 9.884 Å, b = 5.717 Å, c = 7.822 Å, β = 114.74 °
Ba ×4; neighbours 10 O at 2.63–2.94 Å
Ba ×2; neighbours 12 O at 2.71–3.64 Å
Cr ×4; neighbours 4 O at 1.68–1.71 Å
O ×4; neighbours 1 Cr at 1.68 Å, 4 Ba at 2.63–3.64 Å
O ×4; neighbours 1 Cr at 1.70 Å, 4 Ba at 2.79–2.93 Å
O ×4; neighbours 1 Cr at 1.71 Å, 4 Ba at 2.75–2.94 Å
O ×4; neighbours 1 Cr at 1.71 Å, 4 Ba at 2.71–2.92 Å
Volume 200.7 Å³ per formula unit, formation energy -2.685 eV/atom

---

Ba5Cr5O14
Space group P-3m1 (No. 164), 24 atoms in the conventional cell
Cell: a = 5.702 Å, c = 11.928 Å
Ba ×1; neighbours 12 O at 2.80–3.29 Å
Ba ×2; neighbours 10 O at 2.65–2.90 Å
Ba ×2; neighbours 12 O at 2.79–3.25 Å
Cr ×2; neighbours 4 O at 1.68–1.78 Å
Cr ×2; neighbours 6 O at 1.94–2.04 Å, 1 Cr at 2.48 Å
Cr ×1; neighbours 6 O at 1.95 Å, 2 Cr at 2.48 Å
O ×2; neighbours 1 Cr at 1.68 Å, 4 Ba at 2.69–3.29 Å
O ×6; neighbours 2 Cr at 1.78–2.04 Å, 4 Ba at 2.80–3.25 Å
O ×6; neighbours 2 Cr at 1.94 Å, 4 Ba at 2.65–2.88 Å
Volume 335.9 Å³ per formula unit, formation energy -2.687 eV/atom

---

BaCrO3
Space group P1 (No. 1), 30 atoms in the conventional cell
Cell: a = 5.603 Å, b = 5.609 Å, c = 13.618 Å, α = 89.79 °, β = 89.85 °, γ = 60.11 °
Ba ×1; neighbours 12 O at 2.79–2.84 Å
Ba ×1; neighbours 12 O at 2.79–2.85 Å
Ba ×1; neighbours 12 O at 2.79–2.88 Å
Ba ×1; neighbours 12 O at 2.77–2.90 Å
Ba ×1; neighbours 12 O at 2.76–2.89 Å
Ba ×1; neighbours 12 O at 2.78–2.90 Å
Cr ×1; neighbours 6 O at 1.93–2.03 Å
Cr ×1; neighbours 6 O at 1.83–2.02 Å
Cr ×1; neighbours 6 O at 1.84–1.96 Å, 1 Cr at 2.60 Å
Cr ×1; neighbours 6 O at 1.86–2.05 Å, 1 Cr at 2.61 Å
Cr ×1; neighbours 6 O at 1.83–1.96 Å, 1 Cr at 2.61 Å
Cr ×1; neighbours 6 O at 1.86–2.06 Å, 1 Cr at 2.60 Å
O ×1; neighbours 2 Cr at 1.92–1.95 Å, 4 Ba at 2.80–2.83 Å
O ×1; neighbours 2 Cr at 1.92–1.95 Å, 4 Ba at 2.79–2.83 Å
O ×1; neighbours 2 Cr at 1.92–1.95 Å, 4 Ba at 2.80–2.82 Å
O ×1; neighbours 2 Cr at 1.92–1.95 Å, 4 Ba at 2.78–2.82 Å
O ×1; neighbours 2 Cr at 1.92–1.96 Å, 4 Ba at 2.79–2.81 Å
O ×1; neighbours 2 Cr at 1.91–1.96 Å, 4 Ba at 2.76–2.81 Å
O ×1; neighbours 2 Cr at 1.83–2.03 Å, 4 Ba at 2.80–2.87 Å
O ×1; neighbours 2 Cr at 1.86–2.00 Å, 4 Ba at 2.78–2.86 Å
O ×1; neighbours 2 Cr at 1.87–2.01 Å, 4 Ba at 2.78–2.85 Å
O ×1; neighbours 2 Cr at 1.85–1.98 Å, 4 Ba at 2.80–2.89 Å
O ×1; neighbours 2 Cr at 1.93 Å, 4 Ba at 2.80–2.87 Å
O ×1; neighbours 2 Cr at 1.84–2.02 Å, 4 Ba at 2.79–2.86 Å
O ×1; neighbours 2 Cr at 1.84–1.99 Å, 4 Ba at 2.79–2.88 Å
O ×1; neighbours 2 Cr at 1.83–2.06 Å, 4 Ba at 2.79–2.90 Å
O ×1; neighbours 2 Cr at 1.93 Å, 4 Ba at 2.79–2.87 Å
O ×1; neighbours 2 Cr at 1.86–2.02 Å, 4 Ba at 2.78–2.86 Å
O ×1; neighbours 2 Cr at 1.86–2.00 Å, 4 Ba at 2.78–2.86 Å
O ×1; neighbours 2 Cr at 1.83–2.05 Å, 4 Ba at 2.79–2.90 Å
Volume 61.8 Å³ per formula unit, formation energy -2.610 eV/atom

---

BaCr2PO11
Space group P-1 (No. 2), 30 atoms in the conventional cell
Cell: a = 7.312 Å, b = 7.776 Å, c = 8.691 Å, α = 96.36 °, β = 98.71 °, γ = 107.07 °
Ba ×2; neighbours 10 O at 2.70–2.99 Å
Cr ×2; neighbours 4 O at 1.59–1.85 Å
Cr ×2; neighbours 4 O at 1.58–1.84 Å
P ×2; neighbours 4 O at 1.52–1.55 Å
O ×2; neighbours 1 Cr at 1.59 Å
O ×2; neighbours 1 Cr at 1.63 Å, 2 Ba at 2.82 Å
O ×2; neighbours 1 Cr at 1.61 Å, 1 Ba at 2.75 Å
O ×2; neighbours 1 P at 1.53 Å, 1 Cr at 1.85 Å
O ×2; neighbours 1 P at 1.55 Å, 1 Ba at 2.83 Å
O ×2; neighbours 1 P at 1.52 Å, 2 Ba at 2.75–2.90 Å
O ×2; neighbours 1 P at 1.53 Å, 1 Cr at 1.84 Å
O ×2; neighbours 1 Cr at 1.63 Å, 2 Ba at 2.80–2.90 Å
O ×2; neighbours 1 Cr at 1.61 Å, 1 Ba at 2.70 Å
O ×2; neighbours 1 Cr at 1.58 Å
O ×2; neighbours 1 Ba at 2.99 Å
Volume 230.3 Å³ per formula unit, formation energy -1.701 eV/atom

---

BaCrSi4O10
Space group P4/ncc (No. 130), 64 atoms in the conventional cell
Cell: a = 7.528 Å, c = 16.041 Å
Ba ×4; neighbours 12 O at 2.71–3.53 Å
Cr ×4; neighbours 4 O at 1.99 Å
Si ×16; neighbours 4 O at 1.58–1.63 Å
O ×16; neighbours 1 Si at 1.58 Å, 1 Cr at 1.99 Å, 2 Ba at 2.71–3.53 Å
O ×16; neighbours 2 Si at 1.63 Å, 1 Ba at 2.91 Å
O ×8; neighbours 2 Si at 1.61 Å
Volume 227.3 Å³ per formula unit, formation energy -3.100 eV/atom

---

BaSmCr4O12
Space group P1 (No. 1), 18 atoms in the conventional cell
Cell: a = 4.552 Å, b = 5.911 Å, c = 10.149 Å, α = 99.50 °, β = 95.32 °, γ = 94.42 °
Ba ×1; neighbours 11 O at 2.64–3.43 Å
Sm ×1; neighbours 7 O at 2.32–2.47 Å
Cr ×1; neighbours 4 O at 1.67–1.88 Å
Cr ×1; neighbours 4 O at 1.60–1.83 Å
Cr ×1; neighbours 4 O at 1.62–1.84 Å
Cr ×1; neighbours 4 O at 1.62–1.82 Å
O ×1; neighbours 1 Cr at 1.65 Å, 1 Sm at 2.34 Å, 1 Ba at 3.10 Å
O ×1; neighbours 1 Cr at 1.64 Å, 1 Sm at 2.47 Å, 1 Ba at 3.43 Å
O ×1; neighbours 2 Cr at 1.82 Å, 1 Sm at 2.39 Å
O ×1; neighbours 2 Cr at 1.77–1.80 Å
O ×1; neighbours 2 Cr at 1.84–1.88 Å, 1 Sm at 2.44 Å, 1 Ba at 3.39 Å
O ×1; neighbours 2 Cr at 1.77–1.82 Å, 1 Ba at 2.91 Å
O ×1; neighbours 1 Cr at 1.62 Å, 2 Ba at 2.80–2.84 Å
O ×1; neighbours 1 Cr at 1.67 Å, 2 Ba at 2.64–2.70 Å
O ×1; neighbours 1 Cr at 1.60 Å, 1 Ba at 2.95 Å
O ×1; neighbours 1 Cr at 1.77 Å, 2 Sm at 2.36–2.38 Å
O ×1; neighbours 1 Cr at 1.62 Å, 2 Ba at 2.90–3.23 Å
O ×1; neighbours 1 Cr at 1.64 Å, 1 Sm at 2.32 Å
Volume 267.0 Å³ per formula unit, formation energy -2.239 eV/atom

---

BaSrSmCrO6
Space group F-43m (No. 216), 40 atoms in the conventional cell
Cell: a = 8.210 Å
Ba ×4; neighbours 12 O at 2.91 Å
Sr ×4; neighbours 12 O at 2.91 Å
Sm ×4; neighbours 6 O at 2.23 Å
Cr ×4; neighbours 6 O at 1.87 Å
O ×24; neighbours 1 Cr at 1.87 Å, 1 Sm at 2.23 Å, 2 Ba at 2.91 Å, 2 Sr at 2.91 Å
Volume 138.3 Å³ per formula unit, formation energy -2.847 eV/atom


Polymorphs of Ba3Cr2O8 (±8 kJ/mol)

a) P1, 200.7 Å³ per formula unit, energy above the lowest 0.7 kJ/mol
   Ba: 10 to 11 O at 2.62–3.61 Å
   Cr: 4 O at 1.68–1.71 Å
   O: 1 Cr at 1.68–1.71 Å, 3 to 4 Ba at 2.62–3.61 Å
b) Pc, 200.7 Å³ per formula unit, energy above the lowest 0.7 kJ/mol
   Ba: 10 to 11 O at 2.63–3.62 Å
   Cr: 4 O at 1.69–1.71 Å
   O: 1 Cr at 1.69–1.71 Å, 3 to 4 Ba at 2.63–3.62 Å
c) C2, 200.7 Å³ per formula unit, energy above the lowest 0.7 kJ/mol
   Ba: 10 to 12 O at 2.63–3.64 Å
   Cr: 4 O at 1.68–1.71 Å
   O: 1 Cr at 1.68–1.71 Å, 4 Ba at 2.63–3.64 Å
d) C2/c, 200.6 Å³ per formula unit, energy above the lowest 0.0 kJ/mol
   Ba: 10 O at 2.63–3.31 Å
   Cr: 4 O at 1.68–1.72 Å
   O: 1 Cr at 1.68–1.72 Å, 3 to 4 Ba at 2.63–3.31 Å


Crystal structure (±3 kJ/mol per atom)

### Li5Cr2C2P2O14
Space group P1 (No. 1), 25 atoms in the conventional cell
Cell: a = 4.962 Å, b = 6.286 Å, c = 8.457 Å, α = 96.45 °, β = 94.79 °, γ = 93.26 °
Li ×1 at 0.7362 0.5360 0.2457
Li ×1 at 0.6068 0.9924 0.2359
Li ×1 at 0.2368 0.0699 0.7182
Li ×1 at 0.2675 0.4889 0.7601
Li ×1 at 0.7459 0.2148 0.9078
Cr ×1 at 0.1759 0.2341 0.3397
Cr ×1 at 0.8070 0.7466 0.6662
P ×1 at 0.2749 0.7419 0.4235
P ×1 at 0.7177 0.2398 0.5863
C ×1 at 0.2805 0.2635 0.0415
C ×1 at 0.7367 0.7472 0.9444
O ×1 at 0.6942 0.7481 0.0881
O ×1 at 0.0309 0.2552 0.0599
O ×1 at 0.4550 0.2678 0.1661
O ×1 at 0.2659 0.9248 0.3201
O ×1 at 0.1074 0.5456 0.3391
O ×1 at 0.8022 0.1749 0.4201
O ×1 at 0.5760 0.6913 0.4566
O ×1 at 0.4156 0.2712 0.5866
O ×1 at 0.1623 0.8064 0.5856
O ×1 at 0.7916 0.0665 0.6982
O ×1 at 0.8844 0.4429 0.6685
O ×1 at 0.5419 0.7151 0.8272
O ×1 at 0.9712 0.7819 0.8922
O ×1 at 0.3704 0.2650 0.9033
Volume 260.6 Å³ per formula unit, formation energy -5509 kJ/mol